Relaxed crystal structures (computed, from a machine-learned potential, ±0.05 eV per atom)

Au3Si
Space group Fm-3m (No. 225), 16 atoms in the conventional cell
Cell: a = 6.423 Å
Si ×4 at 0.5000 0.5000 0.0000; neighbours 8 Au at 2.78 Å
Au ×8 at 0.7500 0.7500 0.2500; neighbours 10 Au at 2.78–3.21 Å, 4 Si at 2.78 Å
Au ×4 at 0.0000 0.0000 0.5000; neighbours 8 Au at 2.78 Å
Volume 66.2 Å³ per formula unit, formation energy 1.05 eV per formula unit

KNdEuWO6
Space group F-43m (No. 216), 40 atoms in the conventional cell
Cell: a = 8.393 Å
K ×4 at 0.0000 0.0000 0.5000; neighbours 12 O at 2.97 Å
Nd ×4 at 0.7500 0.7500 0.7500; neighbours 6 O at 2.28 Å
Eu ×4 at 0.0000 0.5000 0.5000; neighbours 12 O at 2.97 Å
W ×4 at 0.7500 0.2500 0.7500; neighbours 6 O at 1.91 Å
O ×24 at 0.0219 0.2500 0.2500; neighbours 1 W at 1.91 Å, 1 Nd at 2.28 Å, 2 Eu at 2.97 Å, 2 K at 2.97 Å
Volume 147.8 Å³ per formula unit, formation energy -28.54 eV per formula unit

EuNi10P6
Space group Cmce (No. 64), 68 atoms in the conventional cell
Cell: a = 6.435 Å, b = 15.911 Å, c = 8.671 Å
Eu ×4 at 0.0000 0.0000 0.0000; neighbours 12 P at 3.17–3.70 Å, 16 Ni at 3.37–3.76 Å
Ni ×8 at 0.5000 0.2933 0.7927; neighbours 4 P at 2.31–2.42 Å, 9 Ni at 2.52–3.08 Å, 1 Eu at 3.75 Å
Ni ×8 at 0.2500 0.3352 0.2500; neighbours 4 P at 2.25–2.33 Å, 4 Ni at 2.46–2.63 Å, 2 Eu at 3.76 Å
Ni ×8 at 0.0000 0.0439 0.3803; neighbours 4 P at 2.16–2.29 Å, 4 Ni at 2.50–2.99 Å, 3 Eu at 3.37–3.45 Å
Ni ×16 at 0.8007 0.3263 0.9696; neighbours 4 P at 2.19–2.32 Å, 7 Ni at 2.46–3.08 Å, 1 Eu at 3.38 Å
P ×8 at 0.2500 0.1049 0.2500; neighbours 6 Ni at 2.19–2.31 Å, 2 Eu at 3.17 Å
P ×8 at 0.5000 0.0915 0.8711; neighbours 6 Ni at 2.16–2.29 Å, 3 Eu at 3.53–3.70 Å
P ×8 at 0.5000 0.2072 0.5721; neighbours 8 Ni at 2.19–2.42 Å, 1 Eu at 3.36 Å
Volume 222.0 Å³ per formula unit, formation energy -11.21 eV per formula unit